Relaxed crystal structure (calculated, from a machine-learned potential, ±0.05 eV/atom)

### NiMn5N4
Space group Pmmn (No. 59), 20 atoms in the conventional cell, origin choice 2
Cell: a = 6.426 Å, b = 6.822 Å, c = 5.274 Å
Mn ×8 at 0.5231 0.0352 0.7456
Mn ×2 at 0.7500 0.2500 0.2613
Ni ×2 at 0.2500 0.2500 0.0421
N ×4 at 0.9694 0.2500 0.0281
N ×4 at 0.7500 0.0285 0.4685
Volume 115.6 Å³ per formula unit, formation energy -0.116 eV/atom


Relaxed crystal structures (±5 kJ/mol per atom)

Mg6YTiO8
Space group P4/mmm (No. 123), 16 atoms in the conventional cell
Cell: a = 4.346 Å, c = 8.686 Å
Y ×1 at 0.0000 0.0000 0.0000; neighbours 6 O at 2.17–2.29 Å
Mg ×1 at 0.0000 0.0000 0.5000; neighbours 6 O at 2.05–2.17 Å
Mg ×1 at 0.5000 0.5000 0.5000; neighbours 6 O at 2.05–2.17 Å
Mg ×4 at 0.0000 0.5000 0.2624; neighbours 6 O at 2.06–2.28 Å
Ti ×1 at 0.5000 0.5000 0.0000; neighbours 6 O at 2.17–2.29 Å
O ×2 at 0.0000 0.0000 0.2642; neighbours 5 Mg at 2.05–2.17 Å, 1 Y at 2.29 Å
O ×2 at 0.5000 0.5000 0.2641; neighbours 5 Mg at 2.05–2.17 Å, 1 Ti at 2.29 Å
O ×2 at 0.0000 0.5000 0.0000; neighbours 2 Ti at 2.17 Å, 2 Y at 2.17 Å, 2 Mg at 2.28 Å
O ×2 at 0.0000 0.5000 0.5000; neighbours 6 Mg at 2.06–2.17 Å
Volume 164.0 Å³ per formula unit, formation energy −4465 kJ/mol
Same arrangement of atoms: Mg6CoCrO8, Mg6NiSnO8, Mg6CrFeO8, SrMg6VO8

K4Au6S5
Space group P-62c (No. 190), 30 atoms in the conventional cell
Cell: a = 9.552 Å, c = 9.805 Å
K ×6 at 0.5818 0.9320 0.7500; neighbours 5 S at 3.13–3.68 Å
K ×2 at 0.0000 0.0000 0.0000; neighbours 6 S at 3.36 Å
Au ×12 at 0.1662 0.4488 0.4137; neighbours 2 S at 2.30–2.32 Å
S ×6 at 0.2544 0.0294 0.7500; neighbours 2 Au at 2.30 Å, 5 K at 3.14–3.68 Å
S ×4 at 0.3333 0.6667 0.5521; neighbours 3 Au at 2.32 Å, 3 K at 3.13 Å
Volume 387.4 Å³ per formula unit, formation energy −906 kJ/mol
Same arrangement of atoms: Rb4Au6S5

AsSOF9
Space group Pnma (No. 62), 48 atoms in the conventional cell
Cell: a = 10.552 Å, b = 7.236 Å, c = 8.512 Å
As ×4 at 0.9864 0.2500 0.6953; neighbours 6 F at 1.71–1.74 Å
S ×4 at 0.8075 0.7500 0.8440; neighbours 1 O at 1.37 Å, 3 F at 1.47 Å
O ×4 at 0.7263 0.7500 0.7180; neighbours 1 S at 1.37 Å
F ×4 at 0.9811 0.2500 0.4939; neighbours 1 As at 1.72 Å
F ×8 at 0.8998 0.5814 0.3030; neighbours 1 As at 1.71 Å
F ×4 at 0.5564 0.2500 0.3086; neighbours 1 S at 1.47 Å
F ×8 at 0.2970 0.5942 0.5460; neighbours 1 S at 1.47 Å
F ×4 at 0.0148 0.7500 0.1008; neighbours 1 As at 1.74 Å
F ×8 at 0.1306 0.9179 0.3022; neighbours 1 As at 1.73 Å
Volume 162.5 Å³ per formula unit, formation energy −2291 kJ/mol

SmCo2Si2
Space group I4/mmm (No. 139), 10 atoms in the conventional cell
Cell: a = 3.904 Å, c = 9.842 Å
Sm ×2 at 0.0000 0.0000 0.0000; neighbours 10 Si at 3.04–3.65 Å, 8 Co at 3.14 Å, 4 Sm at 3.90 Å
Co ×4 at 0.5000 0.0000 0.2500; neighbours 4 Si at 2.29 Å, 4 Co at 2.76 Å, 4 Sm at 3.14 Å
Si ×4 at 0.5000 0.5000 0.1292; neighbours 4 Co at 2.29 Å, 1 Si at 2.54 Å, 5 Sm at 3.04–3.65 Å
Volume 75.0 Å³ per formula unit, formation energy −382 kJ/mol
Same arrangement of atoms: UFe2Ge2, PrNi2As2, SmCu2Si2, NdNi2Sn2

EuH2
Space group P6_3/mmc (No. 194), 6 atoms in the conventional cell
Cell: a = 4.011 Å, c = 5.565 Å
Eu ×2 at 0.3333 0.6667 0.2500; neighbours 11 H at 2.32–2.78 Å
H ×2 at 0.6667 0.3333 0.2500; neighbours 5 Eu at 2.32–2.78 Å
H ×2 at 0.0000 0.0000 0.0000; neighbours 6 Eu at 2.70 Å
Volume 38.8 Å³ per formula unit, formation energy −175 kJ/mol
Same arrangement of atoms: BaH2, YbH2, Na2S, SrF2

Na3BiCAsO7
Space group P1 (No. 1), 26 atoms in the conventional cell
Cell: a = 5.087 Å, b = 7.092 Å, c = 9.686 Å, α = 96.43 °, β = 92.45 °, γ = 93.98 °
Na ×1 at 0.7157 0.3030 0.0749; neighbours 7 O at 2.25–2.88 Å
Na ×1 at 0.1871 0.0665 0.2324; neighbours 6 O at 2.31–2.76 Å
Na ×1 at 0.2416 0.5259 0.2325; neighbours 5 O at 2.28–2.36 Å
Na ×1 at 0.7703 0.4846 0.7483; neighbours 7 O at 2.36–2.94 Å
Na ×1 at 0.7213 0.9557 0.7911; neighbours 6 O at 2.24–2.90 Å
Na ×1 at 0.2775 0.7171 0.9248; neighbours 6 O at 2.30–2.71 Å
Bi ×1 at 0.7565 0.7949 0.3878; neighbours 5 O at 2.04–2.72 Å
Bi ×1 at 0.2218 0.1582 0.6205; neighbours 7 O at 2.25–2.74 Å
As ×1 at 0.6959 0.2963 0.3954; neighbours 4 O at 1.67–1.72 Å
As ×1 at 0.3008 0.6767 0.6012; neighbours 3 O at 1.73–1.86 Å
C ×1 at 0.7916 0.7098 0.0604; neighbours 3 O at 1.28 Å
C ×1 at 0.2132 0.2327 0.9266; neighbours 3 O at 1.27–1.31 Å
O ×1 at 0.1682 0.2710 0.0557; neighbours 1 C at 1.28 Å, 4 Na at 2.34–2.77 Å
O ×1 at 0.9926 0.7565 0.1469; neighbours 1 C at 1.29 Å, 3 Na at 2.34–2.64 Å, 1 Bi at 2.66 Å
O ×1 at 0.5765 0.6344 0.1014; neighbours 1 C at 1.28 Å, 3 Na at 2.31–2.49 Å
O ×1 at 0.7299 0.1217 0.2667; neighbours 1 As at 1.68 Å, 3 Na at 2.38–2.76 Å, 1 Bi at 2.72 Å
O ×1 at 0.8642 0.4919 0.3482; neighbours 1 As at 1.70 Å, 1 Bi at 2.25 Å, 2 Na at 2.28–2.88 Å
O ×1 at 0.3747 0.3308 0.4008; neighbours 1 As at 1.67 Å, 2 Na at 2.36–2.45 Å, 1 Bi at 2.69 Å
O ×1 at 0.1162 0.9380 0.4375; neighbours 2 Bi at 2.04–2.25 Å, 1 Na at 2.31 Å
O ×1 at 0.7953 0.2382 0.5559; neighbours 1 As at 1.72 Å, 1 Bi at 2.36 Å, 1 Na at 2.42 Å
O ×1 at 0.6624 0.7325 0.5958; neighbours 1 As at 1.86 Å, 1 Bi at 2.18 Å, 2 Na at 2.32–2.49 Å
O ×1 at 0.3026 0.5155 0.7231; neighbours 1 As at 1.73 Å, 3 Na at 2.30–2.72 Å, 1 Bi at 2.61 Å
O ×1 at 0.2552 0.8853 0.7186; neighbours 1 As at 1.80 Å, 1 Bi at 2.26 Å, 3 Na at 2.44–2.90 Å
O ×1 at 0.4443 0.2097 0.8862; neighbours 1 C at 1.27 Å, 3 Na at 2.25–2.94 Å, 1 Bi at 2.74 Å
O ×1 at 0.0136 0.2175 0.8350; neighbours 1 C at 1.31 Å, 3 Na at 2.29–2.86 Å, 1 Bi at 2.38 Å
O ×1 at 0.8110 0.7356 0.9321; neighbours 1 C at 1.28 Å, 4 Na at 2.24–2.71 Å
Volume 173.0 Å³ per formula unit, formation energy −2136 kJ/mol